# Solid-state reactions, energies at 0 K (calculated)

3 SrS + Gd2Se3 → 3 SrSe + Gd2S3
Formation energies (eV): SrS -4.97; Gd2Se3 -10.82; SrSe -4.76; Gd2S3 -11.97.
ΔE = 3×(-4.76) + 1×(-11.97) − 3×(-4.97) − 1×(-10.82) = -0.52 ± 0.3 eV

6 AgCl + Cd3N2 → 2 Ag3N + 3 CdCl2
Formation energies (eV): AgCl -1.321; Cd3N2 2.368; Ag3N 3.303; CdCl2 -4.087.
ΔE = 2×(3.303) + 3×(-4.087) − 6×(-1.321) − 1×(2.368) ≈ -0.10 ± 0.6 eV

2 RbF + BeCl2 → 2 RbCl + BeF2
Formation energies (eV): RbF -5.78; BeCl2 -5.19; RbCl -4.52; BeF2 -10.73.
ΔE = 2×(-4.52) + 1×(-10.73) − 2×(-5.78) − 1×(-5.19) = -3.02 ± 0.05 eV

3 BeSe + 2 LuCl3 → 3 BeCl2 + Lu2Se3
Formation energies (eV): BeSe -2.1063; LuCl3 -9.8794; BeCl2 -5.1908; Lu2Se3 -10.5977.
ΔE = 3×(-5.1908) + 1×(-10.5977) − 3×(-2.1063) − 2×(-9.8794) ≈ -0.09 ± 0.4 eV

K2Se + MgCl2 → 2 KCl + MgSe
Formation energies (eV): K2Se -3.84; MgCl2 -6.67; KCl -4.53; MgSe -3.04.
ΔE = 2×(-4.53) + 1×(-3.04) − 1×(-3.84) − 1×(-6.67) = -1.59 ± 0.18 eV

3 NaBr + NdF3 → 3 NaF + NdBr3
Formation energies (eV): NaBr -3.680; NdF3 -17.610; NaF -5.973; NdBr3 -8.723.
ΔE = 3×(-5.973) + 1×(-8.723) − 3×(-3.680) − 1×(-17.610) ≈ 2.01 ± 0.07 eV

BeF2 + MgTe → BeTe + MgF2
Formation energies (eV): BeF2 -10.73; MgTe -2.15; BeTe -1.12; MgF2 -11.68.
ΔE = 1×(-1.12) + 1×(-11.68) − 1×(-10.73) − 1×(-2.15) = 0.08 ± 0.15 eV

3 BeSe + 2 LuI3 → 3 BeI2 + Lu2Se3
Formation energies (eV): BeSe -2.11; LuI3 -5.78; BeI2 -2.18; Lu2Se3 -10.60.
ΔE = 3×(-2.18) + 1×(-10.60) − 3×(-2.11) − 2×(-5.78) = 0.75 ± 0.4 eV

3 ZnCl2 + Sc2Se3 → 3 ZnSe + 2 ScCl3
Formation energies (eV): ZnCl2 -4.353; Sc2Se3 -9.849; ZnSe -1.846; ScCl3 -9.856.
ΔE = 3×(-1.846) + 2×(-9.856) − 3×(-4.353) − 1×(-9.849) ≈ -2.34 ± 0.4 eV

Sc2Te3 + Y2Se3 → Sc2Se3 + Y2Te3
Formation energies (eV): Sc2Te3 -7.16; Y2Se3 -10.98; Sc2Se3 -9.85; Y2Te3 -8.41.
ΔE = 1×(-9.85) + 1×(-8.41) − 1×(-7.16) − 1×(-10.98) = -0.12 ± 0.3 eV

---

# Crystal structures (±3 kJ/mol per atom)

### SrS
Space group Fm-3m (No. 225), 8 atoms in the conventional cell
Cell: a = 5.994 Å
Sr ×4 at 0.5000 0.5000 0.0000
S ×4 at 0.5000 0.0000 0.0000
Volume 53.8 Å³ per formula unit, formation energy -480 kJ/mol
Same arrangement of atoms: AlAs, ScO, NiCl, AgF

---

### K2AgCrF6
Space group Fm-3m (No. 225), 40 atoms in the conventional cell
Cell: a = 8.493 Å
K ×8 at 0.7500 0.2500 0.7500
Cr ×4 at 0.5000 0.0000 0.0000
Ag ×4 at 0.0000 0.0000 0.0000
F ×24 at 0.7232 0.0000 0.0000
Volume 153.1 Å³ per formula unit, formation energy -2598 kJ/mol
Same arrangement of atoms: Ca2NiTbO6, Ba2CaCrO6, Rb2ScInBr6, K2TlAsI6

---

# Lowest-energy products of mixtures of solids, 0 K

SrS + Sm: no products of lower energy found
RbBr + La: no products of lower energy found
In2Se3 + PbSe: no products of lower energy found
IrO2 + Os = Ir + OsO2   -35 ± 8 kJ/mol
CoF2 + TaF5: no products of lower energy found
Tm2S3 + Mg = MgS + 2 TmS   -62 ± 20 kJ/mol
10 Fe2O3 + 12 Nb = 17 Fe + 6 NbO2 + 3 FeNb2O6   -3213 ± 80 kJ/mol
Li2Te + Y: no products of lower energy found
RbBr + Ni: no products of lower energy found
BaO + Tl2O3 = Tl2BaO4   -71 ± 11 kJ/mol

---

SrS + Na2S: no products of lower energy found
HgF2 + NiF2: no products of lower energy found
K2Te + Os: no products of lower energy found
SnBr2 + Ca -> Sn + CaBr2   -103 ± 1.8 kcal/mol
FeCl3 + SrCl2: no products of lower energy found
KBr + Pr: no products of lower energy found

---

# Solid-state reactions, energies at 0 K

3 SrS + 2 GdBr3 ⟶ 3 SrBr2 + Gd2S3   -2.34 ± 0.3 eV
3 Li2S + Y2Se3 ⟶ 3 Li2Se + Y2S3   -0.38 ± 0.4 eV

---

# Crystal structure (±0.03 eV per atom)

SrS
Space group Pm-3m (No. 221), 2 atoms in the conventional cell
Cell: a = 3.619 Å
Sr ×1 at 0.5000 0.5000 0.5000
S ×1 at 0.0000 0.0000 0.0000
Volume 47.4 Å³ per formula unit, formation energy -4.38 eV per formula unit
Same arrangement of atoms: NpN, TlI, CeSe, KBr

---

# Lowest-energy products of mixtures of solids, 0 K

SrS + Re: no products of lower energy found
VCl5 + RuCl3: no products of lower energy found
Tc2O7 + PdO: no products of lower energy found

---

SrS + Eu: no products of lower energy found
BiBr3 + SnBr4: no products of lower energy found